## Crystal structures (calculated, machine-learned potential, ±0.03 eV per atom)

### NaBrF4
Space group I4/mcm (No. 140), 24 atoms in the conventional cell
Cell: a = 5.692 Å, c = 10.308 Å
Na ×4 at 0.5000 0.5000 0.2500; neighbours 8 F at 2.45 Å
Br ×4 at 0.5000 0.0000 0.0000; neighbours 4 F at 1.90 Å
F ×16 at 0.6653 0.1653 0.1311; neighbours 1 Br at 1.90 Å, 2 Na at 2.45 Å
Volume 83.5 Å³ per formula unit, formation energy -9.54 eV per formula unit

### NaSbBrOF3
Space group P-1 (No. 2), 28 atoms in the conventional cell
Cell: a = 6.107 Å, b = 7.663 Å, c = 11.488 Å, α = 96.75 °, β = 97.32 °, γ = 92.15 °
Na ×2 at 0.7730 0.0530 0.5930; neighbours 6 F at 2.27–2.40 Å, 1 Br at 3.45 Å
Na ×2 at 0.7718 0.9586 0.0785; neighbours 5 F at 2.23–2.39 Å, 1 O at 2.56 Å, 1 Br at 3.22 Å
Sb ×2 at 0.6560 0.6577 0.4009; neighbours 3 F at 1.96–1.99 Å, 2 Br at 2.95–2.99 Å
Sb ×2 at 0.7948 0.2959 0.8954; neighbours 3 F at 1.97–1.99 Å, 2 Br at 2.97–3.07 Å
Br ×2 at 0.7956 0.5065 0.6250; neighbours 2 Sb at 2.95–2.99 Å, 1 Na at 3.45 Å
Br ×2 at 0.7562 0.5499 0.1180; neighbours 2 Sb at 2.97–3.07 Å, 1 Na at 3.22 Å
O ×2 at 0.2923 0.8330 0.7391; neighbours 1 O at 1.21 Å, 1 Na at 2.56 Å
O ×2 at 0.5180 0.2042 0.2377; neighbours 1 O at 1.21 Å
F ×2 at 0.9113 0.1017 0.7948; neighbours 1 Sb at 1.99 Å, 2 Na at 2.35–2.36 Å
F ×2 at 0.4978 0.8148 0.2955; neighbours 1 Sb at 1.99 Å, 1 Na at 2.40 Å
F ×2 at 0.5204 0.8116 0.5173; neighbours 1 Sb at 1.96 Å, 2 Na at 2.37–2.40 Å
F ×2 at 0.9826 0.1953 0.0199; neighbours 1 Sb at 1.97 Å, 2 Na at 2.27–2.39 Å
F ×2 at 0.1129 0.1480 0.5597; neighbours 1 Sb at 1.98 Å, 2 Na at 2.27–2.39 Å
F ×2 at 0.4121 0.8827 0.0609; neighbours 1 Sb at 1.98 Å, 2 Na at 2.23–2.33 Å
Volume 132.2 Å³ per formula unit, formation energy -13.42 eV per formula unit

### Sr20P12BrO48F3
Space group P3 (No. 143), 168 atoms in the conventional cell
Cell: a = 9.729 Å, c = 28.964 Å
Sr: neighbours 6 to 9 O at 2.38–3.38 Å, 0 to 2 Br at 2.97–3.32 Å, 0 to 1 F at 2.40–2.49 Å
P: neighbours 4 O at 1.53–1.54 Å
Br: neighbours 6 Sr at 2.97–3.32 Å
O: neighbours 1 P at 1.53–1.54 Å, 3 to 4 Sr at 2.38–3.38 Å
F: neighbours 3 Sr at 2.40–2.49 Å
Volume 1187.1 Å³ per formula unit, formation energy -281.17 eV per formula unit